# Relaxed crystal structures (calculated, ±0.05 eV/atom)

### DyCo5Si3
Space group P6_3/m (No. 176), 54 atoms in the conventional cell
Cell: a = 14.646 Å, c = 3.689 Å
Dy ×6 at 0.2927 0.3935 0.7500; neighbours 8 Si at 2.89–3.75 Å, 12 Co at 2.94–3.49 Å, 2 Dy at 3.69 Å
Co ×6 at 0.4130 0.2656 0.7500; neighbours 4 Si at 2.31–2.32 Å, 5 Co at 2.48–2.73 Å, 3 Dy at 2.94–3.15 Å
Co ×6 at 0.5407 0.0743 0.7500; neighbours 4 Si at 2.29–2.33 Å, 5 Co at 2.48–2.71 Å, 3 Dy at 3.01–3.16 Å
Co ×6 at 0.0989 0.1277 0.7500; neighbours 3 Si at 2.25–2.42 Å, 9 Co at 2.49–2.94 Å, 1 Dy at 3.49 Å
Co ×6 at 0.2248 0.5722 0.7500; neighbours 5 Si at 2.25–2.39 Å, 6 Co at 2.59–2.73 Å, 2 Dy at 3.23–3.29 Å
Co ×6 at 0.0488 0.2671 0.7500; neighbours 4 Si at 2.26–2.31 Å, 5 Co at 2.49–2.82 Å, 3 Dy at 3.03–3.09 Å
Si ×6 at 0.5564 0.2384 0.7500; neighbours 6 Co at 2.30–2.39 Å, 2 Si at 2.62 Å, 2 Dy at 2.89 Å
Si ×6 at 0.2472 0.1176 0.7500; neighbours 7 Co at 2.25–2.42 Å, 3 Dy at 2.93–3.75 Å
Si ×6 at 0.0615 0.4310 0.7500; neighbours 7 Co at 2.25–2.33 Å, 3 Dy at 2.89–3.69 Å
Volume 114.2 Å³ per formula unit, formation energy -0.577 eV/atom

### Y2Ir3Si3
Space group P4/mmm (No. 123), 8 atoms in the conventional cell
Cell: a = 3.014 Å, c = 14.113 Å
Y ×2 at 0.0000 0.0000 0.7521; neighbours 5 Ir at 2.99–3.56 Å, 8 Y at 3.01–4.26 Å, 5 Si at 3.02–3.50 Å
Si ×2 at 0.5000 0.5000 0.3993; neighbours 4 Ir at 2.56 Å, 4 Y at 3.02 Å
Si ×1 at 0.0000 0.0000 0.0000; neighbours 8 Ir at 2.55 Å, 2 Y at 3.50 Å
Ir ×2 at 0.5000 0.5000 0.0994; neighbours 4 Si at 2.55 Å, 5 Ir at 2.81–3.01 Å, 4 Y at 2.99 Å
Ir ×1 at 0.0000 0.0000 0.5000; neighbours 8 Si at 2.56 Å, 4 Ir at 3.01 Å, 2 Y at 3.56 Å
Volume 128.2 Å³ per formula unit, formation energy -0.497 eV/atom

### Li3MgZn5B15H60
Space group Cmcm (No. 63), 336 atoms in the conventional cell
Cell: a = 25.769 Å, b = 15.572 Å, c = 8.498 Å
Li ×8 at 0.3013 0.6962 0.2500; neighbours 8 H at 2.01–2.36 Å, 4 B at 2.36–2.56 Å
Li ×4 at 0.0000 0.0029 0.2500; neighbours 6 H at 1.89–1.93 Å, 3 B at 2.21–2.24 Å
Mg ×4 at 0.0000 0.3966 0.7500; neighbours 8 H at 2.01–2.07 Å, 4 B at 2.38–2.40 Å
Zn ×8 at 0.8313 0.5057 0.7500; neighbours 6 H at 1.82–1.94 Å, 3 B at 2.17–2.28 Å
Zn ×4 at 0.0000 0.2843 0.2500; neighbours 6 H at 1.81–1.89 Å, 3 B at 2.14–2.21 Å
Zn ×8 at 0.3531 0.6424 0.7500; neighbours 6 H at 1.82–1.87 Å, 3 B at 2.18–2.20 Å
B ×4 at 0.0000 0.1469 0.2500; neighbours 4 H at 1.20–1.25 Å, 1 Zn at 2.14 Å, 1 Li at 2.24 Å
B ×8 at 0.0000 0.3486 0.0184; neighbours 4 H at 1.21–1.23 Å, 1 Zn at 2.21 Å, 1 Mg at 2.40 Å
B ×8 at 0.7682 0.4133 0.7500; neighbours 4 H at 1.20–1.26 Å, 1 Zn at 2.17 Å, 1 Li at 2.47 Å
B ×8 at 0.8275 0.6453 0.7500; neighbours 4 H at 1.20–1.25 Å, 1 Zn at 2.18 Å, 1 Li at 2.56 Å
B ×8 at 0.9132 0.4497 0.7500; neighbours 4 H at 1.22 Å, 1 Zn at 2.28 Å, 1 Mg at 2.38 Å
B ×8 at 0.4264 0.5701 0.7500; neighbours 4 H at 1.21–1.24 Å, 1 Zn at 2.20 Å, 1 Li at 2.21 Å
B ×16 at 0.8256 0.1754 0.9855; neighbours 4 H at 1.20–1.25 Å, 1 Zn at 2.18 Å, 1 Li at 2.36 Å
H ×8 at 0.0000 0.1074 0.3716; neighbours 1 B at 1.20 Å, 1 Li at 1.93 Å
H ×8 at 0.0410 0.1898 0.2500; neighbours 1 B at 1.25 Å, 1 Zn at 1.81 Å
H ×8 at 0.0000 0.2995 0.9066; neighbours 1 B at 1.22 Å, 1 Mg at 2.01 Å
H ×8 at 0.0000 0.4245 0.9880; neighbours 1 B at 1.21 Å, 1 Mg at 2.07 Å
H ×16 at 0.9592 0.3353 0.0905; neighbours 1 B at 1.23 Å, 1 Zn at 1.89 Å
H ×8 at 0.9225 0.3731 0.7500; neighbours 1 B at 1.22 Å, 1 Mg at 2.03 Å
H ×8 at 0.8640 0.6933 0.7500; neighbours 1 B at 1.20 Å, 1 Li at 2.36 Å
H ×8 at 0.7237 0.4362 0.7500; neighbours 1 B at 1.20 Å, 1 Li at 2.16 Å
H ×8 at 0.7770 0.3374 0.7500; neighbours 1 B at 1.20 Å, 1 Li at 2.08 Å
H ×8 at 0.7847 0.6762 0.7500; neighbours 1 B at 1.20 Å, 1 Li at 2.03 Å
H ×8 at 0.9510 0.4971 0.7500; neighbours 1 B at 1.22 Å, 1 Mg at 2.01 Å
H ×16 at 0.8898 0.4644 0.6275; neighbours 1 B at 1.22 Å, 1 Zn at 1.94 Å
H ×16 at 0.8309 0.6015 0.8735; neighbours 1 B at 1.25 Å, 1 Zn at 1.82 Å
H ×16 at 0.7881 0.4426 0.6263; neighbours 1 B at 1.26 Å, 1 Zn at 1.82 Å
H ×16 at 0.4472 0.5488 0.6288; neighbours 1 B at 1.21 Å, 1 Li at 1.89 Å
H ×8 at 0.3833 0.5351 0.7500; neighbours 1 B at 1.24 Å, 1 Zn at 1.84 Å
H ×8 at 0.9256 0.1496 0.7500; neighbours 1 B at 1.24 Å, 1 Zn at 1.87 Å
H ×16 at 0.8523 0.1496 0.0923; neighbours 1 B at 1.21 Å, 1 Li at 2.01 Å
H ×16 at 0.7870 0.2143 0.0196; neighbours 1 B at 1.20 Å, 1 Li at 2.01 Å
H ×16 at 0.8524 0.2259 0.9061; neighbours 1 B at 1.25 Å, 1 Zn at 1.86 Å
H ×16 at 0.3102 0.6110 0.5889; neighbours 1 B at 1.25 Å, 1 Zn at 1.82 Å
Volume 852.5 Å³ per formula unit, formation energy -0.146 eV/atom

### MgAg3
Space group P6_3/mmc (No. 194), 8 atoms in the conventional cell
Cell: a = 5.774 Å, c = 4.729 Å
Mg ×2 at 0.6667 0.3333 0.2500; neighbours 12 Ag at 2.89 Å
Ag ×6 at 0.1667 0.3335 0.2500; neighbours 8 Ag at 2.89 Å, 4 Mg at 2.89 Å
Volume 68.3 Å³ per formula unit, formation energy -0.131 eV/atom

### KBaAsO4
Space group Pnma (No. 62), 28 atoms in the conventional cell
Cell: a = 7.737 Å, b = 5.836 Å, c = 10.261 Å
K ×4 at 0.3367 0.2500 0.4201; neighbours 10 O at 2.69–3.25 Å
Ba ×4 at 0.0055 0.2500 0.6980; neighbours 9 O at 2.66–3.17 Å
As ×4 at 0.7707 0.2500 0.4183; neighbours 4 O at 1.68 Å
O ×4 at 0.6910 0.2500 0.5719; neighbours 1 As at 1.69 Å, 2 Ba at 2.76 Å, 3 K at 2.93–3.15 Å
O ×8 at 0.7019 0.4873 0.3410; neighbours 1 As at 1.68 Å, 2 Ba at 2.66–2.76 Å, 3 K at 2.91–3.25 Å
O ×4 at 0.9886 0.2500 0.4223; neighbours 1 As at 1.69 Å, 1 K at 2.69 Å, 3 Ba at 2.83–3.17 Å
Volume 115.8 Å³ per formula unit, formation energy -2.425 eV/atom

### MnGaFeO4
Space group Imma (No. 74), 28 atoms in the conventional cell
Cell: a = 5.966 Å, b = 5.993 Å, c = 8.480 Å
Mn ×4 at 0.0000 0.2500 0.3755; neighbours 4 O at 2.02–2.04 Å
Ga ×4 at 0.7500 0.7500 0.2500; neighbours 6 O at 1.99 Å
Fe ×4 at 0.5000 0.5000 0.5000; neighbours 6 O at 2.02 Å
O ×8 at 0.2738 0.7500 0.4846; neighbours 1 Ga at 1.99 Å, 1 Mn at 2.02 Å, 2 Fe at 2.02 Å
O ×8 at 0.0000 0.4710 0.7615; neighbours 2 Ga at 2.00 Å, 1 Fe at 2.03 Å, 1 Mn at 2.04 Å
Volume 75.8 Å³ per formula unit, formation energy -2.045 eV/atom

### Pr3Ir
Space group Pnma (No. 62), 16 atoms in the conventional cell
Cell: a = 7.322 Å, b = 9.672 Å, c = 6.462 Å
Pr ×8 at 0.6763 0.0627 0.8319; neighbours 3 Ir at 2.90–3.39 Å, 11 Pr at 3.59–4.02 Å
Pr ×4 at 0.5357 0.2500 0.3639; neighbours 3 Ir at 2.83–3.90 Å, 12 Pr at 3.63–4.02 Å
Ir ×4 at 0.8817 0.2500 0.5588; neighbours 9 Pr at 2.83–3.90 Å
Volume 114.4 Å³ per formula unit, formation energy -0.441 eV/atom

### TbRu2Si2
Space group I4/mmm (No. 139), 10 atoms in the conventional cell
Cell: a = 4.157 Å, c = 9.484 Å
Tb ×2 at 0.5000 0.5000 0.5000; neighbours 8 Ru at 3.15 Å, 10 Si at 3.20–3.49 Å, 4 Tb at 4.16 Å
Si ×4 at 0.0000 0.0000 0.6321; neighbours 4 Ru at 2.36 Å, 1 Si at 2.51 Å, 5 Tb at 3.20–3.49 Å
Ru ×4 at 0.0000 0.5000 0.7500; neighbours 4 Si at 2.36 Å, 4 Ru at 2.94 Å, 4 Tb at 3.15 Å
Volume 81.9 Å³ per formula unit, formation energy -0.894 eV/atom

# Relaxed crystal structure (±0.05 eV per atom)

### ZnSiP2
Space group I-42d (No. 122), 16 atoms in the conventional cell
Cell: a = 5.385 Å, c = 10.419 Å
Zn ×4 at 0.0000 0.5000 0.7500
Si ×4 at 0.0000 0.5000 0.2500
P ×8 at 0.2500 0.2697 0.3750
Volume 75.5 Å³ per formula unit, formation energy −1.54 eV per formula unit
Same arrangement of atoms: CdSnSb2, MgIrN2, LiIrN2, MnAlN2